## Median bond lengths in relaxed crystals (computed, from a machine-learned potential)

W(V)–F: neighbours 6; average length, median 1.91 Å; average length, middle 80% 1.88–1.92 Å; crystals 6; example WF5.


bond: Yb–F, Yb–F
neighbours: 6, 8
average length, median (Å): 2.20, 2.24
average length, middle 80% (Å): 2.11–2.32, 2.23–2.25
crystals: 6, 5
example: RbYbF3, NaYbF4


Be–Cl: neighbours 4; average length, median 2.02 Å; average length, middle 80% 2.01–2.02 Å; crystals 11; example BeCl2.


- Be–S: neighbours 4, average length, median 2.10 Å, average length, middle 80% 2.09–2.16 Å, crystals 19, example BePr3CrS7